Crystal structures (calculated, ±0.05 eV per atom)

LiPd2Cd
Space group Fm-3m (No. 225), 16 atoms in the conventional cell
Cell: a = 6.221 Å
Li ×4; neighbours 8 Pd at 2.69 Å, 6 Cd at 3.11 Å
Cd ×4; neighbours 8 Pd at 2.69 Å, 6 Li at 3.11 Å
Pd ×8; neighbours 4 Li at 2.69 Å, 4 Cd at 2.69 Å, 6 Pd at 3.11 Å
Volume 60.2 Å³ per formula unit, formation energy -1.84 eV per formula unit
Same arrangement of atoms: Mg2PtZn, TiTaRu2, LuPd2Sb, Ti2OsCu

---

RbMg6Nb
Space group P4/mmm (No. 123), 8 atoms in the conventional cell
Cell: a = 6.747 Å, c = 4.486 Å
Rb ×1; neighbours 12 Mg at 3.37–3.55 Å, 2 Rb at 4.49 Å, 4 Nb at 4.77 Å
Mg ×2; neighbours 8 Mg at 3.29 Å, 2 Rb at 3.37 Å, 2 Nb at 3.37 Å
Mg ×4; neighbours 6 Mg at 2.86–3.29 Å, 2 Nb at 3.02 Å, 2 Rb at 3.55 Å
Nb ×1; neighbours 12 Mg at 3.02–3.37 Å, 4 Rb at 4.77 Å
Volume 204.2 Å³ per formula unit, formation energy 2.92 eV per formula unit
Same arrangement of atoms: RbMg6Hf, BaMg6Zr

---

Zr2ReCu
Space group Cm (No. 8), 8 atoms in the conventional cell
Cell: a = 6.469 Å, b = 7.826 Å, c = 2.873 Å, β = 104.83 °
Zr ×4; neighbours 4 Cu at 2.73–3.31 Å, 4 Re at 2.74–3.22 Å, 9 Zr at 2.87–4.29 Å
Cu ×2; neighbours 2 Re at 2.58–2.96 Å, 8 Zr at 2.73–3.31 Å, 2 Cu at 2.87 Å
Re ×2; neighbours 2 Cu at 2.58–2.96 Å, 8 Zr at 2.74–3.22 Å, 2 Re at 2.87 Å
Volume 70.3 Å³ per formula unit, formation energy 0.10 eV per formula unit

---

Ti2MoAu
Space group Imm2 (No. 44), 8 atoms in the conventional cell
Cell: a = 3.494 Å, b = 4.202 Å, c = 8.797 Å
Ti ×2; neighbours 4 Mo at 2.73 Å, 4 Au at 2.84–3.01 Å, 6 Ti at 2.85–3.49 Å
Ti ×2; neighbours 4 Mo at 2.70–3.14 Å, 4 Au at 2.73 Å, 6 Ti at 2.85–3.49 Å
Mo ×2; neighbours 8 Ti at 2.70–3.14 Å, 4 Au at 2.84–3.01 Å, 2 Mo at 3.49 Å
Au ×2; neighbours 8 Ti at 2.73–3.01 Å, 4 Mo at 2.84–3.01 Å
Volume 64.6 Å³ per formula unit, formation energy -0.63 eV per formula unit